# Mixtures of solids and their lowest-energy products at 0 K (computed)

2 PdO + Hf → 2 Pd + HfO2   -896 ± 10 kJ/mol
PmBr3 + EuBr3: no products of lower energy found
HfBr4 + Ga: no products of lower energy found

* * *

YBr3 + SrBr2: no products of lower energy found

Ce2S3 + Co: no products of lower energy found

WO2 + Ce -> W + CeO2
Formation energies (eV): WO2 -6.15; Ce 0.00; W 0.00; CeO2 -11.44.
ΔE = 1×(0.00) + 1×(-11.44) − 1×(-6.15) − 1×(0.00) = -5.29 ± 0.08 eV

12 UO3 + 4 MoO2 -> 3 U3O8 + UMo2O8 + 2 UMoO6
Formation energies (eV): UO3 -12.879; MoO2 -6.094; U3O8 -37.659; UMo2O8 -27.365; UMoO6 -20.841.
ΔE = 3×(-37.659) + 1×(-27.365) + 2×(-20.841) − 12×(-12.879) − 4×(-6.094) ≈ -3.10 ± 0.7 eV

CeF4 + RuF3: no products of lower energy found

ZrTe2 + IrTe2: no products of lower energy found

HoF3 + RuF4: no products of lower energy found

SiSe2 + 4 CdSe -> Cd4SiSe6
Formation energies (eV): SiSe2 -1.569; CdSe -1.506; Cd4SiSe6 -7.711.
ΔE = 1×(-7.711) − 1×(-1.569) − 4×(-1.506) ≈ -0.12 ± 0.3 eV

* * *

8 Mg3N2 + 24 Ca = 7 CaMg2 + 6 Ca2N + 5 CaMg2N2   -88 ± 80 kcal/mol
2 NiF2 + 2 Tl = Ni + Tl2NiF4   -3 ± 4 kcal/mol
SnS2 + Ac2S3: no products of lower energy found
3 FeBr2 + 2 Gd = 3 Fe + 2 GdBr3   -220 ± 5 kcal/mol

* * *

CdI2 + SnI2: no products of lower energy found
2 GeTe + Ti → 2 Ge + TiTe2   -206 ± 18 kJ/mol
LaF3 + CrF3: no products of lower energy found

* * *

ErCl3 + 3 K = Er + 3 KCl   -3.53 ± 0.14 eV
ThCl4 + AgCl: no products of lower energy found
USe3 + Sb2Se3: no products of lower energy found
Rh2O3 + Sc2O3: no products of lower energy found
3 HfS2 + 4 Tb = Hf2S + HfS + 4 TbS   -9.55 ± 0.4 eV
TaI5 + ZrI4: no products of lower energy found

* * *

BaI2 + FeI2: no products of lower energy found
AgCl + RuCl3: no products of lower energy found
PtF4 + 2 Ca = Pt + 2 CaF2   −445 ± 3 kcal/mol
Yb2O3 + 3 Be = 2 Yb + 3 BeO   −11 ± 4 kcal/mol